Relaxed crystal structure (computed, from a machine-learned potential, ±3 kJ/mol per atom)

Ag2HgSI2
Space group Cmc2_1 (No. 36), 24 atoms in the conventional cell
Cell: a = 13.713 Å, b = 7.474 Å, c = 7.095 Å
Ag ×8; neighbours 1 S at 2.58 Å, 3 I at 2.77–2.89 Å
Hg ×4; neighbours 2 S at 2.35 Å, 4 I at 3.35–3.66 Å
S ×4; neighbours 2 Hg at 2.35 Å, 2 Ag at 2.58 Å
I ×8; neighbours 3 Ag at 2.77–2.89 Å, 2 Hg at 3.35–3.66 Å
Volume 181.8 Å³ per formula unit, formation energy -176 kJ/mol


Relaxed crystal structures (±0.05 eV/atom)

### La2AgHg
Space group Fm-3m (No. 225), 16 atoms in the conventional cell
Cell: a = 7.648 Å
La ×8 at 0.2500 0.7500 0.7500
Ag ×4 at 0.0000 0.0000 0.0000
Hg ×4 at 0.0000 0.5000 0.0000
Volume 111.8 Å³ per formula unit, formation energy −0.410 eV/atom

### LaAgHg2
Space group Fm-3m (No. 225), 16 atoms in the conventional cell
Cell: a = 7.203 Å
La ×4 at 0.5000 0.5000 0.0000
Ag ×4 at 0.5000 0.5000 0.5000
Hg ×8 at 0.2500 0.7500 0.2500
Volume 93.4 Å³ per formula unit, formation energy −0.470 eV/atom